Relaxed crystal structures (computed, ±3 kJ/mol per atom)

### KLiCrO4
Space group Pna2_1 (No. 33), 56 atoms in the conventional cell
Cell: a = 8.279 Å, b = 19.217 Å, c = 5.147 Å
K ×4; neighbours 8 O at 2.73–3.02 Å
K ×4; neighbours 9 O at 2.67–3.37 Å
Li ×4; neighbours 4 O at 1.90–2.00 Å
Li ×4; neighbours 4 O at 1.90–1.97 Å
Cr ×4; neighbours 4 O at 1.63–1.66 Å
Cr ×4; neighbours 4 O at 1.63–1.67 Å
O ×4; neighbours 1 Cr at 1.67 Å, 2 Li at 1.99 Å, 2 K at 3.17–3.37 Å
O ×4; neighbours 1 Cr at 1.63 Å, 3 K at 2.67–3.21 Å
O ×4; neighbours 1 Cr at 1.65 Å, 1 Li at 1.90 Å, 2 K at 2.73 Å
O ×4; neighbours 1 Cr at 1.66 Å, 2 Li at 1.91–1.94 Å, 1 K at 2.89 Å
O ×4; neighbours 1 Cr at 1.64 Å, 1 Li at 1.97 Å, 2 K at 2.95–3.02 Å
O ×4; neighbours 1 Cr at 1.66 Å, 1 Li at 1.90 Å, 2 K at 2.79–2.96 Å
O ×4; neighbours 1 Cr at 1.65 Å, 1 Li at 1.92 Å, 2 K at 2.89–2.96 Å
O ×4; neighbours 1 Cr at 1.63 Å, 3 K at 2.67–2.78 Å
Volume 102.4 Å³ per formula unit, formation energy -1400 kJ/mol

### K8Li3Cr4O16
Space group P1 (No. 1), 31 atoms in the conventional cell
Cell: a = 5.583 Å, b = 7.980 Å, c = 10.905 Å, α = 85.98 °, β = 88.66 °, γ = 89.71 °
K ×1; neighbours 8 O at 2.59–3.41 Å
K ×1; neighbours 8 O at 2.77–3.38 Å
K ×1; neighbours 7 O at 2.64–3.26 Å
K ×1; neighbours 7 O at 2.70–2.95 Å
K ×1; neighbours 8 O at 2.67–3.49 Å
K ×1; neighbours 7 O at 2.58–3.54 Å
K ×1; neighbours 8 O at 2.76–3.40 Å
K ×1; neighbours 8 O at 2.63–3.45 Å
Li ×1; neighbours 4 O at 1.88–2.13 Å
Li ×1; neighbours 4 O at 1.85–2.15 Å
Li ×1; neighbours 4 O at 1.88–2.05 Å
Cr ×1; neighbours 4 O at 1.67–1.73 Å
Cr ×1; neighbours 4 O at 1.64–1.67 Å
Cr ×1; neighbours 4 O at 1.69–1.72 Å
Cr ×1; neighbours 4 O at 1.66–1.74 Å
O ×1; neighbours 1 Cr at 1.69 Å, 1 Li at 1.88 Å, 3 K at 2.59–3.40 Å
O ×1; neighbours 1 Cr at 1.73 Å, 1 Li at 1.98 Å, 4 K at 2.72–2.92 Å
O ×1; neighbours 1 Cr at 1.65 Å, 1 Li at 2.10 Å, 3 K at 2.80–3.03 Å
O ×1; neighbours 1 Cr at 1.66 Å, 5 K at 2.70–3.07 Å
O ×1; neighbours 1 Cr at 1.67 Å, 1 Li at 2.15 Å, 4 K at 2.79–3.01 Å
O ×1; neighbours 1 Cr at 1.72 Å, 1 Li at 1.89 Å, 3 K at 2.64–2.94 Å
O ×1; neighbours 1 Cr at 1.67 Å, 5 K at 2.68–3.41 Å
O ×1; neighbours 1 Cr at 1.74 Å, 2 Li at 1.88–2.05 Å, 2 K at 2.70–2.83 Å
O ×1; neighbours 1 Cr at 1.73 Å, 2 Li at 1.89–2.13 Å, 3 K at 2.68–3.54 Å
O ×1; neighbours 1 Cr at 1.66 Å, 5 K at 2.69–3.45 Å
O ×1; neighbours 1 Cr at 1.64 Å, 4 K at 2.59–3.49 Å
O ×1; neighbours 1 Cr at 1.69 Å, 4 K at 2.58–2.92 Å
O ×1; neighbours 1 Cr at 1.71 Å, 5 K at 2.81–2.95 Å
O ×1; neighbours 1 Cr at 1.72 Å, 1 Li at 1.85 Å, 4 K at 2.77–3.26 Å
O ×1; neighbours 1 Cr at 1.74 Å, 1 Li at 2.01 Å, 4 K at 2.70–2.88 Å
O ×1; neighbours 1 Cr at 1.69 Å, 1 Li at 1.88 Å, 3 K at 2.63–3.38 Å
Volume 484.5 Å³ per formula unit, formation energy -6071 kJ/mol

### K2Li3CrO4
Space group P2_1/c (No. 14), 40 atoms in the conventional cell
Cell: a = 5.471 Å, b = 8.751 Å, c = 10.859 Å, β = 109.78 °
K ×4; neighbours 7 O at 2.64–3.05 Å
K ×4; neighbours 8 O at 2.72–3.38 Å
Li ×4; neighbours 4 O at 1.96–2.09 Å
Li ×4; neighbours 4 O at 1.91–2.13 Å
Li ×4; neighbours 4 O at 1.88–2.06 Å
Cr ×4; neighbours 4 O at 1.88–1.90 Å
O ×4; neighbours 1 Cr at 1.88 Å, 2 Li at 2.01–2.05 Å, 5 K at 2.78–2.98 Å
O ×4; neighbours 1 Cr at 1.89 Å, 4 Li at 1.95–2.13 Å, 2 K at 2.73–2.79 Å
O ×4; neighbours 1 Cr at 1.90 Å, 3 Li at 1.91–2.04 Å, 4 K at 2.72–3.38 Å
O ×4; neighbours 3 Li at 1.88–2.09 Å, 1 Cr at 1.89 Å, 4 K at 2.64–3.07 Å
Volume 122.3 Å³ per formula unit, formation energy -1844 kJ/mol

### K4Li5Cr2O8
Space group P1 (No. 1), 38 atoms in the conventional cell
Cell: a = 5.505 Å, b = 8.571 Å, c = 10.577 Å, α = 89.49 °, β = 79.92 °, γ = 89.84 °
K ×1; neighbours 8 O at 2.68–3.41 Å
K ×1; neighbours 7 O at 2.61–3.54 Å
K ×1; neighbours 8 O at 2.70–3.28 Å
K ×1; neighbours 7 O at 2.70–3.44 Å
K ×1; neighbours 7 O at 2.73–3.03 Å
K ×1; neighbours 8 O at 2.59–3.12 Å
K ×1; neighbours 9 O at 2.67–3.39 Å
K ×1; neighbours 7 O at 2.58–3.38 Å
Li ×1; neighbours 4 O at 1.87–2.04 Å
Li ×1; neighbours 4 O at 1.91–2.22 Å
Li ×1; neighbours 4 O at 1.91–2.09 Å
Li ×1; neighbours 4 O at 1.88–1.99 Å
Li ×1; neighbours 4 O at 1.94–2.18 Å
Li ×1; neighbours 4 O at 1.90–2.15 Å
Li ×1; neighbours 4 O at 1.98–2.19 Å
Li ×1; neighbours 4 O at 1.91–2.01 Å
Li ×1; neighbours 4 O at 1.85–2.24 Å
Li ×1; neighbours 4 O at 1.93–2.17 Å
Cr ×1; neighbours 4 O at 1.84–1.92 Å
Cr ×1; neighbours 4 O at 1.75–1.82 Å
Cr ×1; neighbours 4 O at 1.84–1.91 Å
Cr ×1; neighbours 4 O at 1.73–1.86 Å
O ×1; neighbours 1 Cr at 1.91 Å, 3 Li at 1.92–2.17 Å, 4 K at 2.67–3.21 Å
O ×1; neighbours 3 Li at 1.87–2.02 Å, 1 Cr at 1.92 Å, 4 K at 2.73–3.28 Å
O ×1; neighbours 1 Cr at 1.78 Å, 2 Li at 1.88 Å, 3 K at 2.58–3.22 Å
O ×1; neighbours 1 Cr at 1.77 Å, 1 Li at 2.08 Å, 5 K at 2.70–3.31 Å
O ×1; neighbours 1 Cr at 1.86 Å, 3 Li at 1.98–1.99 Å, 4 K at 2.72–3.41 Å
O ×1; neighbours 1 Cr at 1.84 Å, 1 Li at 2.02 Å, 5 K at 2.69–3.15 Å
O ×1; neighbours 1 Cr at 1.82 Å, 3 Li at 1.95–2.15 Å, 4 K at 2.73–3.37 Å
O ×1; neighbours 1 Cr at 1.88 Å, 4 Li at 1.94–2.19 Å, 3 K at 2.78–3.54 Å
O ×1; neighbours 1 Cr at 1.90 Å, 4 Li at 1.91–2.18 Å, 2 K at 2.76–2.81 Å
O ×1; neighbours 1 Cr at 1.73 Å, 1 Li at 1.85 Å, 4 K at 2.59–3.38 Å
O ×1; neighbours 1 Cr at 1.88 Å, 2 Li at 1.90–2.00 Å, 6 K at 2.75–3.44 Å
O ×1; neighbours 1 Cr at 1.75 Å, 2 Li at 2.01–2.05 Å, 3 K at 2.71–2.85 Å
O ×1; neighbours 1 Cr at 1.77 Å, 2 Li at 1.99–2.04 Å, 4 K at 2.86–3.12 Å
O ×1; neighbours 1 Cr at 1.82 Å, 4 Li at 1.94–2.24 Å, 2 K at 2.73–2.89 Å
O ×1; neighbours 1 Cr at 1.84 Å, 2 Li at 1.91–1.93 Å, 4 K at 2.67–3.06 Å
O ×1; neighbours 1 Cr at 1.90 Å, 3 Li at 1.91–2.22 Å, 4 K at 2.61–3.11 Å
Volume 245.7 Å³ per formula unit, formation energy -3572 kJ/mol

### KMg6CrO8
Space group Amm2 (No. 38), 32 atoms in the conventional cell
Cell: a = 8.569 Å, b = 6.219 Å, c = 6.139 Å
K ×2; neighbours 8 O at 2.18–3.53 Å
Mg ×2; neighbours 6 O at 1.93–2.19 Å
Mg ×2; neighbours 6 O at 2.18–2.24 Å
Mg ×8; neighbours 6 O at 2.10–2.22 Å
Cr ×2; neighbours 6 O at 1.88–2.49 Å
O ×4; neighbours 5 Mg at 1.93–2.22 Å, 1 K at 2.36 Å
O ×4; neighbours 1 Cr at 2.05 Å, 5 Mg at 2.18–2.24 Å, 1 K at 3.53 Å
O ×4; neighbours 2 Cr at 1.88–2.49 Å, 2 K at 2.18–2.23 Å, 2 Mg at 2.20 Å
O ×4; neighbours 6 Mg at 2.10–2.19 Å
Volume 163.6 Å³ per formula unit, formation energy -3955 kJ/mol

### K6MgCr2O8
Space group P222 (No. 16), 17 atoms in the conventional cell
Cell: a = 5.443 Å, b = 5.893 Å, c = 10.342 Å
K ×2; neighbours 4 O at 2.67–2.81 Å
K ×2; neighbours 4 O at 2.52–2.66 Å
K ×1; neighbours 4 O at 2.74 Å
K ×1; neighbours 4 O at 2.61 Å
Mg ×1; neighbours 4 O at 1.94 Å
Cr ×1; neighbours 4 O at 1.90 Å
Cr ×1; neighbours 4 O at 1.72 Å
O ×4; neighbours 1 Cr at 1.72 Å, 3 K at 2.52–2.74 Å
O ×4; neighbours 1 Cr at 1.90 Å, 1 Mg at 1.94 Å, 3 K at 2.61–2.81 Å
Volume 331.7 Å³ per formula unit, formation energy -3115 kJ/mol